Relaxed crystal structures (calculated, ±0.05 eV/atom)

### Ba2MgIn
Space group Amm2 (No. 38), 8 atoms in the conventional cell
Cell: a = 4.119 Å, b = 8.915 Å, c = 8.208 Å
Ba ×4 at 0.5000 0.2784 0.8776; neighbours 4 Mg at 3.60–3.79 Å, 4 In at 3.65–3.72 Å, 6 Ba at 3.95–4.96 Å
Mg ×2 at 0.0000 0.5000 0.5739; neighbours 1 In at 3.32 Å, 8 Ba at 3.60–3.79 Å
In ×2 at 0.0000 0.5000 0.1691; neighbours 1 Mg at 3.32 Å, 8 Ba at 3.65–3.72 Å
Volume 150.7 Å³ per formula unit, formation energy -0.292 eV/atom

### BaMgIn3
Space group I-4m2 (No. 119), 10 atoms in the conventional cell
Cell: a = 4.772 Å, c = 12.434 Å
Ba ×2 at 0.0000 0.5000 0.7500; neighbours 12 In at 3.66–3.92 Å, 4 Mg at 3.92 Å, 4 Ba at 4.77 Å
Mg ×2 at 0.5000 0.5000 0.5000; neighbours 8 In at 2.93–3.37 Å, 4 Ba at 3.92 Å
In ×4 at 0.5000 0.0000 0.6363; neighbours 3 In at 2.83–2.93 Å, 2 Mg at 2.93 Å, 4 Ba at 3.66 Å
In ×2 at 0.0000 0.0000 0.5000; neighbours 4 In at 2.93 Å, 4 Mg at 3.37 Å, 4 Ba at 3.92 Å
Volume 141.6 Å³ per formula unit, formation energy -0.459 eV/atom

### BaMg2In2
Space group I4/mmm (No. 139), 10 atoms in the conventional cell
Cell: a = 4.848 Å, c = 12.329 Å
Ba ×2 at 0.5000 0.5000 0.5000; neighbours 8 In at 3.71 Å, 8 Mg at 3.92 Å, 4 Ba at 4.85 Å
Mg ×4 at 0.0000 0.5000 0.2500; neighbours 4 In at 2.94 Å, 4 Mg at 3.43 Å, 4 Ba at 3.92 Å
In ×4 at 0.0000 0.0000 0.3845; neighbours 1 In at 2.85 Å, 4 Mg at 2.94 Å, 4 Ba at 3.71 Å
Volume 144.9 Å³ per formula unit, formation energy -0.384 eV/atom
Same arrangement of atoms: UCr2Si2, CaRu2As2, HoPd2Si2, SmAg2Si2

### Ba2MgInNbO6
Space group P1 (No. 1), 11 atoms in the conventional cell
Cell: a = 5.469 Å, b = 5.833 Å, c = 6.646 Å, α = 111.07 °, β = 104.38 °, γ = 98.38 °
Ba ×1 at 0.0457 0.7581 0.4360; neighbours 6 O at 2.65–2.83 Å
Ba ×1 at 0.7210 0.3433 0.6832; neighbours 8 O at 2.67–3.52 Å
Mg ×1 at 0.5415 0.9494 0.9119; neighbours 5 O at 2.00–2.18 Å
Nb ×1 at 0.0599 0.0128 0.0125; neighbours 6 O at 1.87–2.16 Å
In ×1 at 0.4164 0.5719 0.1132; neighbours 3 O at 2.27–2.40 Å
O ×1 at 0.8848 0.2738 0.0990; neighbours 1 Nb at 1.91 Å, 1 Mg at 2.18 Å, 2 Ba at 2.74–2.88 Å
O ×1 at 0.7872 0.7705 0.0469; neighbours 1 Nb at 2.02 Å, 1 Mg at 2.05 Å, 1 In at 2.40 Å, 2 Ba at 2.65–2.67 Å
O ×1 at 0.2906 0.1571 0.8619; neighbours 1 Mg at 2.00 Å, 1 Nb at 2.06 Å, 1 In at 2.27 Å, 3 Ba at 2.77–3.52 Å
O ×1 at 0.7484 0.8873 0.6955; neighbours 1 Mg at 2.01 Å, 1 Nb at 2.15 Å, 3 Ba at 2.65–3.13 Å
O ×1 at 0.2021 0.6930 0.8462; neighbours 1 Mg at 2.05 Å, 1 Nb at 2.16 Å, 1 In at 2.27 Å, 2 Ba at 2.77–2.83 Å
O ×1 at 0.3024 0.0828 0.2936; neighbours 1 Nb at 1.87 Å, 2 Ba at 2.73–2.76 Å
Volume 185.1 Å³ per formula unit, formation energy -2.617 eV/atom

* * *

Crystal structures of Ba2In2O5 (±6 kJ/mol)

a) C2/c, 146.0 Å³ per formula unit, relative energy 31.4 kJ/mol; a = 10.354 Å, b = 5.932 Å, c = 10.352 Å, β = 113.3 °
   Ba: 10 O at 2.63–3.42 Å
   In: 5 O at 2.07–2.18 Å
   O: 2 In at 2.07–2.18 Å, 4 Ba at 2.63–3.42 Å

b) I-42m, 153.3 Å³ per formula unit, relative energy 67.4 kJ/mol; a = 5.783 Å, c = 9.168 Å
   Ba: 10 O at 2.65–3.56 Å
   In: 5 O at 2.03–2.28 Å
   O: 2 In at 2.03–2.28 Å, 4 Ba at 2.65–3.56 Å

c) Pmm2, 146.1 Å³ per formula unit, relative energy 66.8 kJ/mol; a = 4.011 Å, b = 8.527 Å, c = 8.541 Å
   Ba: 9 to 10 O at 2.67–3.26 Å
   In: 4 to 6 O at 2.01–2.28 Å
   O: 2 In at 2.01–2.28 Å, 2 to 4 Ba at 2.67–3.26 Å

d) I4/mmm, 150.3 Å³ per formula unit, relative energy 139.4 kJ/mol; a = 5.943 Å, c = 8.513 Å
   Ba: 10 O at 2.97–2.99 Å
   In: 5 O at 1.97–2.11 Å
   O: 2 In at 1.97–2.11 Å, 4 Ba at 2.97–2.99 Å

e) Pmm2, 148.0 Å³ per formula unit, relative energy 55.1 kJ/mol; a = 4.085 Å, b = 8.589 Å, c = 4.218 Å
   Ba: 9 O at 2.62–3.13 Å
   In: 4 to 6 O at 2.03–2.35 Å
   O: 2 In at 2.03–2.35 Å, 2 to 4 Ba at 2.62–3.13 Å

f) Ima2, 150.1 Å³ per formula unit, relative energy 0.0 kJ/mol; a = 16.620 Å, b = 6.091 Å, c = 5.932 Å
   Ba: 9 O at 2.63–3.50 Å
   In: 4 to 6 O at 2.03–2.31 Å
   O: 2 In at 2.03–2.31 Å, 2 to 4 Ba at 2.63–3.50 Å

* * *

Crystal structures of Ba8In6O17 (±7 meV/atom)

a) P-1, 538.1 Å³ per formula unit, energy above the lowest 0 meV/atom
   Ba: 8 to 10 O at 2.59–3.48 Å
   In: 5 O at 2.02–2.18 Å
   O: 1 to 2 In at 2.02–2.18 Å, 4 to 5 Ba at 2.59–3.48 Å

b) C2/m, 538.0 Å³ per formula unit, energy above the lowest 0 meV/atom
   Ba: 8 to 10 O at 2.60–3.47 Å
   In: 5 O at 2.02–2.17 Å
   O: 1 to 2 In at 2.02–2.17 Å, 4 to 5 Ba at 2.60–3.47 Å

* * *

Crystal structures of Ba4In2O7 (±8 kJ/mol)

A) P-4m2, 240.3 Å³ per formula unit, energy above the lowest 0.0 kJ/mol; a = 4.153 Å, c = 13.932 Å
   Ba: 6 to 9 O at 2.56–3.10 Å
   In: 5 O at 2.08–2.14 Å
   O: 0 to 2 In at 2.08–2.14 Å, 4 to 5 Ba at 2.56–3.10 Å

B) Cmcm, 241.0 Å³ per formula unit, energy above the lowest 71.8 kJ/mol; a = 5.881 Å, b = 27.812 Å, c = 5.892 Å
   Ba: 6 to 9 O at 2.50–3.05 Å
   In: 5 to 6 O at 2.05–2.27 Å
   O: 1 to 2 In at 2.05–2.27 Å, 4 to 5 Ba at 2.50–3.05 Å

* * *

Crystal structures of BaSrInBiO6 (±6 kJ/mol)

a) F-43m, 144.6 Å³ per formula unit, relative energy 34.9 kJ/mol
   Ba: 12 O at 2.95 Å
   Sr: 12 O at 2.95 Å
   In: 6 O at 2.11 Å
   Bi: 6 O at 2.05 Å
   O: 1 Bi at 2.05 Å, 1 In at 2.11 Å, 2 Ba at 2.95 Å, 2 Sr at 2.95 Å
b) P4_2, 143.7 Å³ per formula unit, relative energy 0.0 kJ/mol
   Ba: 12 O at 2.67–3.45 Å
   Sr: 12 O at 2.53–3.33 Å
   In: 6 O at 2.14 Å
   Bi: 6 O at 2.08 Å
   O: 1 Bi at 2.08 Å, 1 In at 2.14 Å, 2 Ba at 2.67–3.45 Å, 2 Sr at 2.53–3.33 Å

* * *

Relaxed crystal structures (±1.2 kcal/mol per atom)

Li2InBi
Space group Fm-3m (No. 225), 16 atoms in the conventional cell
Cell: a = 7.002 Å
Li ×8 at 0.2500 0.2500 0.2500
In ×4 at 0.0000 0.0000 0.5000
Bi ×4 at 0.0000 0.0000 0.0000
Volume 85.8 Å³ per formula unit, formation energy -35 kcal/mol
Same arrangement of atoms: DyAu2Cd, TmLuTl2, CaPmAu2, Be2PtCd

---

Li3Mn2O5
Space group C2/m (No. 12), 40 atoms in the conventional cell
Cell: a = 23.808 Å, b = 2.818 Å, c = 5.088 Å, β = 91.98 °
Li ×2 at 0.5000 0.0000 0.0000
Li ×2 at 0.5000 0.5000 0.5000
Li ×4 at 0.5959 0.5000 0.1881
Li ×4 at 0.1985 0.5000 0.3867
Mn ×4 at 0.4049 0.0000 0.3365
Mn ×4 at 0.3011 0.5000 0.1194
O ×4 at 0.5551 0.5000 0.8251
O ×4 at 0.1513 0.5000 0.9991
O ×4 at 0.2537 0.0000 0.2456
O ×4 at 0.3568 0.5000 0.4628
O ×4 at 0.4464 0.0000 0.6316
Volume 85.3 Å³ per formula unit, formation energy -498 kcal/mol

---

KCuZrSe3
Space group Cmcm (No. 63), 24 atoms in the conventional cell
Cell: a = 3.860 Å, b = 14.437 Å, c = 10.113 Å
K ×4 at 0.0000 0.2484 0.2500
Zr ×4 at 0.0000 0.5000 0.5000
Cu ×4 at 0.5000 0.4654 0.2500
Se ×8 at 0.5000 0.3740 0.4492
Se ×4 at 0.0000 0.4318 0.7500
Volume 140.9 Å³ per formula unit, formation energy -182 kcal/mol

---

HoErCu2
Space group Fm-3m (No. 225), 16 atoms in the conventional cell
Cell: a = 6.837 Å
Ho ×4 at 0.5000 0.0000 0.5000
Er ×4 at 0.0000 0.5000 0.0000
Cu ×8 at 0.7500 0.2500 0.2500
Volume 79.9 Å³ per formula unit, formation energy -23 kcal/mol
Same arrangement of atoms: CaTmHg2, MgIrZn2, CaSmHg2, SrCdHg2

---

Be13Tm
Space group Fm-3c (No. 226), 112 atoms in the conventional cell
Cell: a = 10.114 Å
Tm ×8 at 0.7500 0.7500 0.7500
Be ×8 at 0.0000 0.5000 0.5000
Be ×96 at 0.8857 0.5000 0.6769
Volume 129.3 Å³ per formula unit, formation energy -63 kcal/mol
Same arrangement of atoms: RbZn13, SrBe13, Be13Pu, NaZn13

---

Na6Ca3TiSi2S4O24
Space group P1 (No. 1), 120 atoms in the conventional cell
Cell: a = 9.045 Å, b = 9.075 Å, c = 21.787 Å, α = 89.28 °, β = 89.07 °, γ = 60.43 °
Na: neighbours 5 to 8 O at 2.24–3.05 Å
Ca: neighbours 6 to 8 O at 2.17–3.11 Å
Ti: neighbours 6 O at 1.78–2.25 Å
Si: neighbours 4 O at 1.58–1.74 Å
S: neighbours 4 O at 1.44–1.51 Å
O: neighbours 0 to 1 S at 1.44–1.51 Å, 0 to 2 Ca at 2.17–3.11 Å, 0 to 3 Na at 2.24–3.05 Å, 0 to 1 Si at 1.58–1.74 Å, 0 to 1 Ti at 1.78–2.25 Å
Volume 518.4 Å³ per formula unit, formation energy -2275 kcal/mol

---

Li4Co5FeO12
Space group Cm (No. 8), 44 atoms in the conventional cell
Cell: a = 4.807 Å, b = 8.366 Å, c = 9.568 Å, β = 90.03 °
Li ×4 at 0.4212 0.3351 0.7508
Li ×4 at 0.5798 0.1652 0.2579
Fe ×2 at 0.5862 0.5000 0.0055
Co ×4 at 0.4186 0.3347 0.4954
Co ×4 at 0.0810 0.3343 0.9964
Co ×2 at 0.9155 0.5000 0.5037
O ×4 at 0.4131 0.3290 0.1036
O ×4 at 0.7414 0.3327 0.8938
O ×4 at 0.2566 0.1673 0.3938
O ×4 at 0.5879 0.1709 0.6020
O ×2 at 0.5765 0.5000 0.6036
O ×2 at 0.9188 0.5000 0.1058
O ×2 at 0.2656 0.5000 0.8942
O ×2 at 0.7395 0.0000 0.3940
Volume 192.4 Å³ per formula unit, formation energy -800 kcal/mol

---

HoHSe
Space group P-6m2 (No. 187), 3 atoms in the conventional cell
Cell: a = 3.781 Å, c = 3.875 Å
Ho ×1 at 0.6667 0.3333 0.5000
H ×1 at 0.3333 0.6667 0.5000
Se ×1 at 0.0000 0.0000 0.0000
Volume 48.0 Å³ per formula unit, formation energy -114 kcal/mol

* * *

Crystal structures of In2Bi (±7 meV/atom)

A) P-6m2, 84.3 Å³ per formula unit, relative energy 31 meV/atom
   In: 3 Bi at 3.17 Å, 2 In at 3.23 Å
   In: 2 In at 3.23 Å, 6 Bi at 3.56 Å
   Bi: 9 In at 3.17–3.56 Å, 2 Bi at 3.23 Å

B) P6_3/mmc, 84.3 Å³ per formula unit, relative energy 0 meV/atom
   In: 2 In at 3.24 Å, 6 Bi at 3.55 Å
   In: 5 Bi at 3.16–3.24 Å
   Bi: 11 In at 3.16–3.55 Å

C) P6/mmm, 84.4 Å³ per formula unit, relative energy 61 meV/atom
   In: 5 In at 3.12–3.33 Å, 6 Bi at 3.54 Å
   Bi: 2 Bi at 3.33 Å, 12 In at 3.54 Å

D) I4/mmm, 83.2 Å³ per formula unit, relative energy 24 meV/atom
   In: 4 In at 3.27 Å, 4 Bi at 3.35 Å
   Bi: 8 In at 3.35 Å, 4 Bi at 3.60 Å

* * *

Crystal structures of In5Bi3S12 (±3 kcal/mol)

1) C2/m, 452.7 Å³ per formula unit, relative energy 0.0 kcal/mol; a = 32.907 Å, b = 3.850 Å, c = 14.292 Å, β = 90.4 °
   In: 6 S at 2.48–2.80 Å
   Bi: 7 to 8 S at 2.61–3.35 Å
   S: 0 to 5 In at 2.48–2.80 Å, 0 to 3 Bi at 2.61–3.35 Å

2) P-1, 452.7 Å³ per formula unit, relative energy 0.0 kcal/mol; a = 3.850 Å, b = 14.290 Å, c = 16.564 Å, α = 89.6 °, β = 83.4 °, γ = 90.0 °
   In: 6 S at 2.48–2.81 Å
   Bi: 7 to 8 S at 2.61–3.36 Å
   S: 0 to 5 In at 2.48–2.81 Å, 0 to 3 Bi at 2.61–3.36 Å